# Relaxed crystal structures (calculated, ±0.03 eV per atom)

### MnTi2P3O12
Space group R-3 (No. 148), 108 atoms in the conventional cell
Cell: a = 8.584 Å, c = 20.812 Å
Ti ×6 at 0.6667 0.3333 0.4807
Ti ×6 at 0.6667 0.3333 0.6915
Mn ×3 at 0.3333 0.6667 0.6667
Mn ×3 at 0.6667 0.3333 0.8333
P ×18 at 0.0038 0.2962 0.7489
O ×18 at 0.6599 0.1290 0.6455
O ×18 at 0.1687 0.4877 0.7472
O ×18 at 0.6799 0.5261 0.1413
O ×18 at 0.8338 0.3091 0.7578
Volume 221.4 Å³ per formula unit, formation energy -49.86 eV per formula unit
Same arrangement of atoms: LiCo2S3O12, NiV2P3O12, LiFe2P3O12, MgTi2P3O12

---

### Mn5TiP6O24
Space group P1 (No. 1), 36 atoms in the conventional cell
Cell: a = 8.335 Å, b = 8.405 Å, c = 8.447 Å, α = 60.81 °, β = 60.80 °, γ = 89.69 °
Ti ×1 at 0.5637 0.8554 0.2904
Mn ×1 at 0.0001 0.0031 0.9973
Mn ×1 at 0.0728 0.3551 0.2890
Mn ×1 at 0.5015 0.5002 0.9992
Mn ×1 at 0.4338 0.1435 0.7121
Mn ×1 at 0.9294 0.6460 0.7095
P ×1 at 0.2496 0.4563 0.5020
P ×1 at 0.2521 0.7555 0.7868
P ×1 at 0.2460 0.0464 0.2004
P ×1 at 0.7532 0.9573 0.7914
P ×1 at 0.7467 0.2481 0.2185
P ×1 at 0.7511 0.5360 0.5021
O ×1 at 0.0642 0.7015 0.8126
O ×1 at 0.0661 0.8895 0.4007
O ×1 at 0.0675 0.4885 0.6353
O ×1 at 0.2468 0.2603 0.6667
O ×1 at 0.4293 0.6166 0.3869
O ×1 at 0.2642 0.4492 0.3173
O ×1 at 0.2430 0.9225 0.8204
O ×1 at 0.2854 0.5964 0.9461
O ×1 at 0.5640 0.9974 0.8193
O ×1 at 0.2657 0.2383 0.1806
O ×1 at 0.7580 0.9253 0.9863
O ×1 at 0.5708 0.1742 0.4477
O ×1 at 0.4238 0.8257 0.5562
O ×1 at 0.2454 0.0807 0.0023
O ×1 at 0.7358 0.7637 0.8130
O ×1 at 0.4298 0.9982 0.1818
O ×1 at 0.7150 0.4069 0.0560
O ×1 at 0.7600 0.0828 0.1819
O ×1 at 0.7374 0.5454 0.6858
O ×1 at 0.5688 0.3766 0.6200
O ×1 at 0.7550 0.7318 0.3367
O ×1 at 0.9355 0.5055 0.3715
O ×1 at 0.9327 0.1121 0.5888
O ×1 at 0.9358 0.3081 0.1873
Volume 429.5 Å³ per formula unit, formation energy -87.97 eV per formula unit

---

### Mn7TiP12O48
Space group P1 (No. 1), 68 atoms in the conventional cell
Cell: a = 8.020 Å, b = 8.355 Å, c = 11.293 Å, α = 90.63 °, β = 90.81 °, γ = 90.09 °
Ti: neighbours 6 O at 1.86–2.12 Å
Mn: neighbours 6 O at 1.81–1.96 Å
P: neighbours 4 O at 1.50–1.60 Å
O: neighbours 1 P at 1.50–1.60 Å, 0 to 1 Mn at 1.81–1.96 Å, 0 to 1 Ti at 1.86–2.12 Å
Volume 756.6 Å³ per formula unit, formation energy -142.41 eV per formula unit

---

### Mn3TiP6O24
Space group P1 (No. 1), 34 atoms in the conventional cell
Cell: a = 8.066 Å, b = 8.099 Å, c = 8.515 Å, α = 117.97 °, β = 90.90 °, γ = 119.16 °
Ti ×1 at 0.8746 0.7455 0.5970
Mn ×1 at 0.1363 0.2758 0.4285
Mn ×1 at 0.3520 0.7004 0.0514
Mn ×1 at 0.6521 0.2989 0.9435
P ×1 at 0.4518 0.1984 0.2404
P ×1 at 0.7559 0.7847 0.2421
P ×1 at 0.0398 0.5152 0.2563
P ×1 at 0.9591 0.4895 0.7511
P ×1 at 0.2596 0.2291 0.7616
P ×1 at 0.5212 0.7842 0.7493
O ×1 at 0.5066 0.7242 0.8978
O ×1 at 0.1597 0.6824 0.9085
O ×1 at 0.2506 0.1400 0.2635
O ×1 at 0.2175 0.3920 0.9104
O ×1 at 0.4894 0.0199 0.1971
O ×1 at 0.6250 0.4277 0.4077
O ×1 at 0.8946 0.0073 0.2574
O ×1 at 0.5399 0.7139 0.1986
O ×1 at 0.1964 0.6784 0.2166
O ×1 at 0.9857 0.3557 0.5662
O ×1 at 0.8665 0.6030 0.7234
O ×1 at 0.2023 0.1911 0.5700
O ×1 at 0.8144 0.8129 0.4286
O ×1 at 0.1115 0.3603 0.2523
O ×1 at 0.0209 0.6371 0.4439
O ×1 at 0.8154 0.3158 0.7936
O ×1 at 0.4760 0.2991 0.8011
O ×1 at 0.1229 0.0096 0.7521
O ×1 at 0.3619 0.5746 0.5606
O ×1 at 0.4990 0.9783 0.8021
O ×1 at 0.7912 0.6119 0.0917
O ×1 at 0.7278 0.8467 0.7311
O ×1 at 0.8381 0.3199 0.1043
O ×1 at 0.4844 0.2767 0.1001
Volume 406.9 Å³ per formula unit, formation energy -73.66 eV per formula unit

---

### MnTi5P6O24
Space group R3 (No. 146), 108 atoms in the conventional cell
Cell: a = 8.685 Å, c = 19.863 Å
Ti ×3 at 0.3333 0.6667 0.6683
Ti ×3 at 0.3333 0.6667 0.1689
Ti ×3 at 0.3333 0.6667 0.8055
Ti ×3 at 0.3333 0.6667 0.0193
Ti ×3 at 0.3333 0.6667 0.3097
Mn ×3 at 0.3333 0.6667 0.5184
P ×9 at 0.3693 0.0298 0.0846
P ×9 at 0.7058 0.0022 0.2488
O ×9 at 0.5058 0.8636 0.9753
O ×9 at 0.1815 0.0070 0.0706
O ×9 at 0.4487 0.1140 0.1501
O ×9 at 0.3350 0.8345 0.0910
O ×9 at 0.8061 0.0133 0.1857
O ×9 at 0.6862 0.1623 0.2673
O ×9 at 0.5165 0.8377 0.2393
O ×9 at 0.3139 0.8530 0.3574
Volume 432.5 Å³ per formula unit, formation energy -99.39 eV per formula unit
Same arrangement of atoms: FeTi5P6O24, NiTi5P6O24

---

### Mn2Ti3VP6O24
Space group P1 (No. 1), 36 atoms in the conventional cell
Cell: a = 8.513 Å, b = 8.521 Å, c = 8.532 Å, α = 60.18 °, β = 60.28 °, γ = 60.27 °
Ti ×1 at 0.6474 0.6471 0.6477
Ti ×1 at 0.8576 0.8582 0.8580
Ti ×1 at 0.3529 0.3532 0.3534
Mn ×1 at 0.9993 0.9991 0.9980
Mn ×1 at 0.5006 0.4995 0.5004
V ×1 at 0.1420 0.1403 0.1407
P ×1 at 0.5386 0.9547 0.2533
P ×1 at 0.2530 0.5382 0.9548
P ×1 at 0.9541 0.2534 0.5386
P ×1 at 0.0471 0.7504 0.4565
P ×1 at 0.7504 0.4562 0.0474
P ×1 at 0.4561 0.0468 0.7498
O ×1 at 0.3222 0.4873 0.1157
O ×1 at 0.1153 0.3226 0.4885
O ×1 at 0.4877 0.1155 0.3225
O ×1 at 0.7308 0.9499 0.0911
O ×1 at 0.3805 0.9886 0.1960
O ×1 at 0.5635 0.7604 0.4167
O ×1 at 0.0906 0.7303 0.9500
O ×1 at 0.4163 0.5642 0.7608
O ×1 at 0.0153 0.8077 0.6131
O ×1 at 0.7596 0.4166 0.5657
O ×1 at 0.0521 0.9129 0.2639
O ×1 at 0.8083 0.6126 0.0157
O ×1 at 0.1976 0.3794 0.9873
O ×1 at 0.9496 0.0908 0.7311
O ×1 at 0.2411 0.5867 0.4315
O ×1 at 0.9864 0.1990 0.3804
O ×1 at 0.5864 0.4317 0.2407
O ×1 at 0.9126 0.2637 0.0517
O ×1 at 0.4322 0.2408 0.5858
O ×1 at 0.6124 0.0152 0.8080
O ×1 at 0.2637 0.0507 0.9111
O ×1 at 0.5098 0.8840 0.6816
O ×1 at 0.8840 0.6829 0.5085
O ×1 at 0.6828 0.5095 0.8840
Volume 440.0 Å³ per formula unit, formation energy -98.13 eV per formula unit

* * *

# Relaxed crystal structures (±0.03 eV/atom)

### ZnMnTiP3O12
Space group Cc (No. 9), 72 atoms in the conventional cell
Cell: a = 14.373 Å, b = 8.469 Å, c = 8.525 Å, β = 124.70 °
Ti ×4 at 0.1058 0.7515 0.1449; neighbours 6 O at 1.84–2.06 Å
Mn ×4 at 0.8937 0.7460 0.3572; neighbours 6 O at 1.86–2.19 Å
Zn ×4 at 0.2527 0.7474 0.0003; neighbours 6 O at 2.04–2.22 Å
P ×4 at 0.4981 0.4586 0.7569; neighbours 4 O at 1.50–1.55 Å
P ×4 at 0.6481 0.8977 0.0433; neighbours 4 O at 1.50–1.54 Å
P ×4 at 0.8508 0.3996 0.4508; neighbours 4 O at 1.48–1.55 Å
O ×4 at 0.9487 0.9367 0.3342; neighbours 1 P at 1.50 Å, 1 Mn at 1.86 Å
O ×4 at 0.0356 0.6463 0.5049; neighbours 1 P at 1.50 Å, 1 Mn at 1.88 Å
O ×4 at 0.5936 0.3535 0.9155; neighbours 1 P at 1.55 Å, 1 Ti at 2.05 Å, 1 Zn at 2.16 Å
O ×4 at 0.8350 0.6511 0.1008; neighbours 1 P at 1.48 Å, 1 Mn at 2.01 Å
O ×4 at 0.4051 0.3562 0.5995; neighbours 1 P at 1.52 Å, 1 Zn at 2.04 Å, 1 Mn at 2.19 Å
O ×4 at 0.6658 0.0782 0.0552; neighbours 1 P at 1.54 Å, 1 Ti at 2.06 Å, 1 Zn at 2.12 Å
O ×4 at 0.7384 0.8254 0.2374; neighbours 1 P at 1.53 Å, 1 Mn at 1.97 Å, 1 Zn at 2.22 Å
O ×4 at 0.1555 0.6564 0.3779; neighbours 1 P at 1.54 Å, 1 Ti at 1.87 Å
O ×4 at 0.8348 0.5806 0.4323; neighbours 1 P at 1.54 Å, 1 Mn at 1.92 Å, 1 Zn at 2.15 Å
O ×4 at 0.4672 0.1506 0.9979; neighbours 1 P at 1.54 Å, 1 Ti at 1.85 Å
O ×4 at 0.7649 0.3245 0.2537; neighbours 1 P at 1.55 Å, 1 Ti at 2.01 Å, 1 Zn at 2.17 Å
O ×4 at 0.0567 0.9375 0.1872; neighbours 1 P at 1.55 Å, 1 Ti at 1.84 Å
Volume 213.3 Å³ per formula unit, formation energy -2.521 eV/atom

### Mn5VP6O24
Space group P1 (No. 1), 36 atoms in the conventional cell
Cell: a = 8.313 Å, b = 8.392 Å, c = 8.434 Å, α = 60.81 °, β = 60.79 °, γ = 89.64 °
Mn ×1 at 0.9971 0.0008 0.0002; neighbours 6 O at 2.18–2.34 Å
Mn ×1 at 0.0725 0.3548 0.2898; neighbours 6 O at 1.86–2.23 Å
Mn ×1 at 0.5017 0.5007 0.9995; neighbours 6 O at 2.11–2.23 Å
Mn ×1 at 0.4317 0.1433 0.7128; neighbours 6 O at 1.82–1.94 Å
Mn ×1 at 0.9294 0.6456 0.7092; neighbours 6 O at 1.88–2.22 Å
V ×1 at 0.5656 0.8573 0.2887; neighbours 6 O at 1.82–1.98 Å
P ×1 at 0.2504 0.4585 0.5013; neighbours 4 O at 1.51–1.55 Å
P ×1 at 0.2551 0.7557 0.7836; neighbours 4 O at 1.51–1.56 Å
P ×1 at 0.2484 0.0455 0.2007; neighbours 4 O at 1.49–1.56 Å
P ×1 at 0.7516 0.9569 0.7931; neighbours 4 O at 1.49–1.56 Å
P ×1 at 0.7454 0.2474 0.2193; neighbours 4 O at 1.51–1.56 Å
P ×1 at 0.7487 0.5362 0.5023; neighbours 4 O at 1.50–1.54 Å
O ×1 at 0.0673 0.7009 0.8090; neighbours 1 P at 1.51 Å, 1 Mn at 1.89 Å
O ×1 at 0.0691 0.8882 0.4019; neighbours 1 P at 1.49 Å, 1 Mn at 2.04 Å
O ×1 at 0.0657 0.4881 0.6350; neighbours 1 P at 1.51 Å, 1 Mn at 1.88 Å
O ×1 at 0.2458 0.2614 0.6679; neighbours 1 P at 1.55 Å, 2 Mn at 1.92–2.31 Å
O ×1 at 0.4310 0.6181 0.3856; neighbours 1 P at 1.52 Å, 1 V at 1.87 Å
O ×1 at 0.2645 0.4505 0.3168; neighbours 1 P at 1.54 Å, 2 Mn at 1.95–2.23 Å
O ×1 at 0.2429 0.9226 0.8182; neighbours 1 P at 1.56 Å, 2 Mn at 1.94–2.21 Å
O ×1 at 0.2863 0.5959 0.9452; neighbours 1 P at 1.51 Å, 2 Mn at 2.12–2.23 Å
O ×1 at 0.5626 0.9963 0.8191; neighbours 1 P at 1.53 Å, 1 Mn at 1.83 Å
O ×1 at 0.2670 0.2373 0.1817; neighbours 1 P at 1.54 Å, 2 Mn at 1.96–2.21 Å
O ×1 at 0.7544 0.9245 0.9897; neighbours 1 P at 1.56 Å, 1 V at 1.98 Å, 1 Mn at 2.18 Å
O ×1 at 0.5686 0.1771 0.4466; neighbours 1 P at 1.53 Å, 1 Mn at 1.82 Å
O ×1 at 0.4311 0.8267 0.5542; neighbours 1 P at 1.54 Å, 1 V at 1.82 Å
O ×1 at 0.2451 0.0782 0.0044; neighbours 1 P at 1.56 Å, 2 Mn at 1.93–2.19 Å
O ×1 at 0.7362 0.7635 0.8139; neighbours 1 P at 1.54 Å, 2 Mn at 1.95–2.20 Å
O ×1 at 0.4357 0.0008 0.1780; neighbours 1 P at 1.54 Å, 1 V at 1.83 Å
O ×1 at 0.7165 0.4070 0.0541; neighbours 1 P at 1.51 Å, 2 Mn at 2.11–2.22 Å
O ×1 at 0.7569 0.0806 0.1844; neighbours 1 P at 1.56 Å, 1 V at 1.97 Å, 1 Mn at 2.20 Å
O ×1 at 0.7367 0.5477 0.6842; neighbours 1 P at 1.54 Å, 2 Mn at 1.95–2.23 Å
O ×1 at 0.5665 0.3757 0.6229; neighbours 1 P at 1.53 Å, 1 Mn at 1.84 Å
O ×1 at 0.7515 0.7322 0.3364; neighbours 1 P at 1.54 Å, 1 V at 1.96 Å, 1 Mn at 2.34 Å
O ×1 at 0.9338 0.5071 0.3691; neighbours 1 P at 1.50 Å, 1 Mn at 1.86 Å
O ×1 at 0.9320 0.1124 0.5917; neighbours 1 P at 1.49 Å, 1 Mn at 2.01 Å
O ×1 at 0.9351 0.3043 0.1895; neighbours 1 P at 1.51 Å, 1 Mn at 1.87 Å
Volume 427.1 Å³ per formula unit, formation energy -2.368 eV/atom